# Solid-state reactions, energies at 0 K (calculated)

NaF + VF5 ⟶ NaVF6
Formation energies (eV): NaF −5.973; VF5 −15.633; NaVF6 −22.238.
ΔE = 1×(−22.238) − 1×(−5.973) − 1×(−15.633) ≈ −0.63 ± 0.06 eV

BaO + 2 Fe2O3 ⟶ BaFe4O7
Formation energies (eV): BaO −5.729; Fe2O3 −8.605; BaFe4O7 −23.876.
ΔE = 1×(−23.876) − 1×(−5.729) − 2×(−8.605) ≈ −0.94 ± 0.2 eV

2 B2O3 + ZnO ⟶ ZnB4O7
Formation energies (eV): B2O3 −13.4201; ZnO −3.6517; ZnB4O7 −31.1366.
ΔE = 1×(−31.1366) − 2×(−13.4201) − 1×(−3.6517) ≈ −0.64 ± 0.2 eV